## Relaxed crystal structures (calculated, ±0.7 kcal/mol per atom)

KSiSbO5
Space group Pna2_1 (No. 33), 64 atoms in the conventional cell
Cell: a = 12.953 Å, b = 6.446 Å, c = 10.606 Å
K ×4 at 0.8921 0.6962 0.5613
K ×4 at 0.1199 0.7259 0.8055
Si ×4 at 0.5001 0.3270 0.7509
Si ×4 at 0.6818 0.0031 0.5017
Sb ×4 at 0.7523 0.2530 0.7502
Sb ×4 at 0.6188 0.5001 0.5013
O ×4 at 0.7730 0.0342 0.8759
O ×4 at 0.7750 0.9768 0.1312
O ×4 at 0.7397 0.4565 0.8856
O ×4 at 0.7399 0.5418 0.1196
O ×4 at 0.4001 0.1791 0.7326
O ×4 at 0.1081 0.2997 0.4744
O ×4 at 0.8907 0.3041 0.0323
O ×4 at 0.9871 0.9867 0.1336
O ×4 at 0.0095 0.9696 0.3770
O ×4 at 0.8974 0.6846 0.2678
Volume 110.7 Å³ per formula unit, formation energy −445 kcal/mol

---

KZrSnSbO6
Space group F-43m (No. 216), 40 atoms in the conventional cell
Cell: a = 8.067 Å
K ×4 at 0.2500 0.7500 0.2500
Zr ×4 at 0.0000 0.0000 0.0000
Sn ×4 at 0.2500 0.7500 0.7500
Sb ×4 at 0.5000 0.0000 0.0000
O ×24 at 0.2436 0.5000 0.0000
Volume 131.3 Å³ per formula unit, formation energy −521 kcal/mol
Same arrangement of atoms: NaLaDyMnO6, BaSrCrBiO6, NaBaCeBiO6, SrCaEuFeO6

---

KSrTbSbO6
Space group P4_2/nnm (No. 134), 40 atoms in the conventional cell, origin choice 2
Cell: a = 8.188 Å, c = 8.135 Å
K ×4 at 0.2500 0.2500 0.2500
Sr ×2 at 0.7500 0.2500 0.7500
Sr ×2 at 0.2500 0.7500 0.7500
Tb ×4 at 0.5000 0.0000 0.0000
Sb ×4 at 0.0000 0.5000 0.5000
O ×16 at 0.2406 0.9914 0.9794
O ×8 at 0.5218 0.0218 0.7402
Volume 136.4 Å³ per formula unit, formation energy −613 kcal/mol
Same arrangement of atoms: KSrBiZrO6, KSrNdMnO6, KBaCeBiO6, KEuBiHfO6

---

KV2SbO8
Space group Pnma (No. 62), 48 atoms in the conventional cell
Cell: a = 14.496 Å, b = 5.550 Å, c = 8.467 Å
K ×4 at 0.6199 0.7500 0.9503
V ×4 at 0.7841 0.2500 0.0054
V ×4 at 0.9707 0.7500 0.2066
Sb ×4 at 0.1158 0.2500 0.1907
O ×8 at 0.5331 0.0034 0.2217
O ×4 at 0.3227 0.7500 0.8962
O ×4 at 0.1357 0.7500 0.8654
O ×4 at 0.4568 0.7500 0.4949
O ×4 at 0.3728 0.7500 0.2058
O ×8 at 0.2032 0.0097 0.1114
Volume 170.3 Å³ per formula unit, formation energy −604 kcal/mol

---

## Relaxed crystal structures (±0.03 eV per atom)

KZn4SbO7
Space group P6_3mc (No. 186), 26 atoms in the conventional cell
Cell: a = 6.121 Å, c = 9.912 Å
K ×2 at 0.6667 0.3333 0.3224; neighbours 12 O at 3.04–3.07 Å
Zn ×2 at 0.0000 0.0000 0.7528; neighbours 4 O at 1.94–1.98 Å
Zn ×6 at 0.1729 0.8271 0.5071; neighbours 4 O at 1.90–1.95 Å
Sb ×2 at 0.6667 0.3333 0.6947; neighbours 6 O at 1.99 Å
O ×2 at 0.0000 0.0000 0.5572; neighbours 4 Zn at 1.90–1.94 Å
O ×6 at 0.3583 0.1792 0.8103; neighbours 2 Zn at 1.95–1.98 Å, 1 Sb at 2.00 Å, 2 K at 3.07 Å
O ×6 at 0.9754 0.4877 0.5804; neighbours 2 Zn at 1.95 Å, 1 Sb at 1.99 Å, 2 K at 3.04–3.06 Å
Volume 160.8 Å³ per formula unit, formation energy -23.95 eV per formula unit

---

K2ScSi2O7
Space group Pbam (No. 55), 96 atoms in the conventional cell
Cell: a = 12.515 Å, b = 12.658 Å, c = 8.491 Å
K ×4 at 0.4856 0.7903 0.5000; neighbours 12 O at 2.61–3.45 Å
K ×4 at 0.5266 0.8431 0.0000; neighbours 11 O at 2.79–3.53 Å
K ×4 at 0.8457 0.9915 0.5000; neighbours 13 O at 2.82–3.53 Å
K ×4 at 0.7824 0.0194 0.0000; neighbours 11 O at 2.72–3.51 Å
Sc ×8 at 0.7497 0.7491 0.7502; neighbours 6 O at 2.07–2.16 Å
Si ×8 at 0.6228 0.9928 0.6869; neighbours 4 O at 1.59–1.65 Å
Si ×8 at 0.4919 0.6208 0.8146; neighbours 4 O at 1.59–1.65 Å
O ×4 at 0.5000 0.0000 0.7579; neighbours 2 Si at 1.65 Å, 4 K at 2.88–3.45 Å
O ×4 at 0.5000 0.5000 0.7412; neighbours 2 Si at 1.65 Å, 4 K at 2.82–3.51 Å
O ×4 at 0.6105 0.9624 0.5000; neighbours 2 Si at 1.64 Å, 3 K at 2.68–3.35 Å
O ×4 at 0.4578 0.6073 0.0000; neighbours 2 Si at 1.64 Å, 3 K at 2.72–3.44 Å
O ×4 at 0.7181 0.7530 0.5000; neighbours 2 Sc at 2.16 Å, 4 K at 2.95–3.42 Å
O ×4 at 0.7772 0.7345 0.0000; neighbours 2 Sc at 2.16 Å, 3 K at 2.82–3.42 Å
O ×8 at 0.6800 0.8971 0.7750; neighbours 1 Si at 1.59 Å, 1 Sc at 2.08 Å, 3 K at 2.77–3.34 Å
O ×8 at 0.6053 0.6775 0.8019; neighbours 1 Si at 1.59 Å, 1 Sc at 2.07 Å, 4 K at 2.86–3.53 Å
O ×8 at 0.8178 0.6032 0.7046; neighbours 1 Si at 1.59 Å, 1 Sc at 2.07 Å, 3 K at 3.00–3.04 Å
O ×8 at 0.8974 0.8211 0.7237; neighbours 1 Si at 1.59 Å, 1 Sc at 2.07 Å, 3 K at 2.61–3.53 Å
Volume 168.1 Å³ per formula unit, formation energy -35.07 eV per formula unit

---

K3ScV2O8
Space group P-3m1 (No. 164), 14 atoms in the conventional cell
Cell: a = 5.740 Å, c = 7.389 Å
K ×2 at 0.3333 0.6667 0.6798; neighbours 10 O at 2.55–3.05 Å
K ×1 at 0.0000 0.0000 0.0000; neighbours 12 O at 2.97–3.32 Å
Sc ×1 at 0.0000 0.0000 0.5000; neighbours 6 O at 2.10 Å
V ×2 at 0.3333 0.6667 0.2482; neighbours 4 O at 1.65–1.74 Å
O ×2 at 0.3333 0.6667 0.0254; neighbours 1 V at 1.65 Å, 4 K at 2.55–3.32 Å
O ×6 at 0.1698 0.8302 0.3309; neighbours 1 V at 1.74 Å, 1 Sc at 2.10 Å, 4 K at 2.87–3.05 Å
Volume 210.8 Å³ per formula unit, formation energy -38.27 eV per formula unit